## Polymorphs of DySn3 (calculated, ±3 kJ/mol)

1) Amm2, 103.5 Å³ per formula unit, energy above the lowest 27.1 kJ/mol; a = 4.376 Å, b = 4.365 Å, c = 21.674 Å
   Dy (0.500, 0.000, 0.518): 12 Sn at 3.09–3.43 Å, 4 Dy at 4.36 Å
   Dy (0.000, 0.000, 0.790): 9 Sn at 3.13–3.27 Å, 4 Dy at 4.36 Å
   Sn (0.500, 0.000, 0.902): 6 Sn at 3.09–3.44 Å, 4 Dy at 3.26–3.34 Å
   Sn (0.500, 0.500, 0.766): 1 Sn at 2.91 Å, 4 Dy at 3.13 Å
   Sn (0.500, 0.500, 0.632): 7 Sn at 2.91–3.20 Å, 2 Dy at 3.28 Å
   Sn (0.000, 0.500, 0.524): 4 Dy at 3.09 Å, 8 Sn at 3.20–3.44 Å
   Sn (0.000, 0.000, 0.640): 6 Sn at 3.10–3.33 Å, 3 Dy at 3.25–3.43 Å
   Sn (0.000, 0.500, 0.902): 6 Sn at 3.09–3.42 Å, 4 Dy at 3.27–3.34 Å

2) Pm-3m, 99.4 Å³ per formula unit, energy above the lowest 0.0 kJ/mol; a = 4.632 Å
   Dy (0.000, 0.000, 0.000): 12 Sn at 3.28 Å, 6 Dy at 4.63 Å
   Sn (0.500, 0.500, 0.000): 8 Sn at 3.28 Å, 4 Dy at 3.28 Å

* * *

## Polymorphs of Dy2Ni2Sn (±7 meV/atom)

A) P4/mbm, 96.7 Å³ per formula unit, energy above the lowest 2 meV/atom; a = 7.286 Å, c = 3.643 Å
   Dy (0.175, 0.675, 0.500): 6 Ni at 2.78–2.85 Å, 4 Sn at 3.25 Å, 7 Dy at 3.60–3.80 Å
   Ni (0.379, 0.879, 0.000): 1 Ni at 2.50 Å, 6 Dy at 2.78–2.85 Å, 2 Sn at 2.90 Å
   Sn (0.000, 0.000, 0.000): 4 Ni at 2.90 Å, 8 Dy at 3.25 Å
B) Immm, 97.6 Å³ per formula unit, energy above the lowest 0 meV/atom; a = 4.253 Å, b = 5.554 Å, c = 8.266 Å
   Dy (0.500, 0.000, 0.297): 6 Ni at 2.92–2.96 Å, 4 Sn at 3.25 Å, 7 Dy at 3.36–4.25 Å
   Ni (0.000, 0.216, 0.500): 1 Ni at 2.40 Å, 2 Sn at 2.65 Å, 6 Dy at 2.92–2.96 Å
   Sn (0.500, 0.500, 0.500): 4 Ni at 2.65 Å, 8 Dy at 3.25 Å

* * *

## Polymorphs of CaDyMnSnO6 (±1.5 kcal/mol)

a) Pc, 117.4 Å³ per formula unit, energy above the lowest 0.0 kcal/mol; a = 5.407 Å, b = 5.738 Å, c = 9.266 Å, β = 125.2 °
   Ca: 8 O at 2.31–2.71 Å
   Dy: 8 O at 2.26–2.72 Å
   Mn: 6 O at 1.91–2.16 Å
   Sn: 6 O at 2.00–2.12 Å
   O: 1 Mn at 1.91–2.16 Å, 1 Sn at 2.00–2.12 Å, 1 to 2 Dy at 2.26–2.72 Å, 1 to 2 Ca at 2.31–2.71 Å

b) F-43m, 122.8 Å³ per formula unit, energy above the lowest 163.3 kcal/mol; a = 7.889 Å
   Ca: 6 O at 2.12 Å
   Dy: 12 O at 2.79 Å
   Mn: 6 O at 1.82 Å
   Sn: 12 O at 2.79 Å
   O: 1 Mn at 1.82 Å, 1 Ca at 2.12 Å, 2 Dy at 2.79 Å, 2 Sn at 2.79 Å

c) P-1, 126.4 Å³ per formula unit, energy above the lowest 22.8 kcal/mol; a = 5.441 Å, b = 5.445 Å, c = 8.574 Å, α = 94.9 °, β = 91.7 °, γ = 92.3 °
   Ca: 6 O at 2.22–2.50 Å
   Dy: 7 O at 2.19–2.57 Å
   Mn: 6 O at 1.85–2.67 Å
   Sn: 6 O at 1.99–2.73 Å
   O: 1 Mn at 1.85–2.67 Å, 0 to 2 Sn at 1.99–2.73 Å, 1 Ca at 2.22–2.50 Å, 1 to 2 Dy at 2.19–2.57 Å

d) F-43m, 125.6 Å³ per formula unit, energy above the lowest 121.2 kcal/mol; a = 7.949 Å
   Ca: 12 O at 2.81 Å
   Dy: 6 O at 2.11 Å
   Mn: 6 O at 1.87 Å
   Sn: 12 O at 2.81 Å
   O: 1 Mn at 1.87 Å, 1 Dy at 2.11 Å, 2 Sn at 2.81 Å, 2 Ca at 2.81 Å

* * *

## SrDy2T4 (Pnma), T = O, S and Se (±0.7 kcal/mol per atom)

| compound | a (Å) | b (Å) | c (Å) | T–Dy distance (Å) | formation energy from the elements (kcal/mol) |
| --- | --- | --- | --- | --- | --- |
| SrDy2O4 | 10.022 | 3.409 | 11.894 | 2.21 | -592 |
| SrDy2S4 | 11.856 | 3.988 | 14.263 | 2.67 | -397 |
| SrDy2Se4 | 12.427 | 4.137 | 14.866 | 2.79 | -365 |

* * *

## Polymorphs of Dy3TaO7 (±7 meV/atom)

a) Cmcm, 142.6 Å³ per formula unit, relative energy 17 meV/atom; a = 10.537 Å, b = 7.256 Å, c = 7.458 Å
   Dy: 7 to 8 O at 2.20–2.62 Å
   Ta: 6 O at 1.95–1.97 Å
   O: 2 to 4 Dy at 2.20–2.62 Å, 0 to 2 Ta at 1.95–1.97 Å
b) P1, 146.2 Å³ per formula unit, relative energy 78 meV/atom; a = 5.348 Å, b = 7.444 Å, c = 8.189 Å, α = 63.9 °, β = 87.2 °, γ = 88.5 °
   Dy: 6 to 8 O at 2.09–2.95 Å
   Ta: 6 O at 1.91–2.21 Å
   O: 2 to 4 Dy at 2.09–2.95 Å, 0 to 2 Ta at 1.91–2.21 Å
c) C222_1, 144.9 Å³ per formula unit, relative energy 0 meV/atom; a = 7.437 Å, b = 10.472 Å, c = 7.442 Å
   Dy: 7 to 8 O at 2.20–2.87 Å
   Ta: 6 O at 1.93–2.01 Å
   O: 0 to 2 Ta at 1.93–2.01 Å, 2 to 4 Dy at 2.20–2.87 Å

* * *

## Crystal structure (±0.05 eV/atom)

### DyTa3
Space group Fm-3m (No. 225), 16 atoms in the conventional cell
Cell: a = 6.822 Å
Dy ×4 at 0.0000 0.0000 0.5000
Ta ×8 at 0.2500 0.2500 0.7500
Ta ×4 at 0.0000 0.0000 0.0000
Volume 79.4 Å³ per formula unit, formation energy 0.360 eV/atom
Same arrangement of atoms: Na3Cu, KAc3, BaYb3, VW3

* * *

## Polymorphs of DyTaO4 (±0.9 kcal/mol)

A) C2/c, 73.0 Å³ per formula unit, relative energy 0.9 kcal/mol; a = 6.954 Å, b = 10.929 Å, c = 5.043 Å, β = 130.3 °
   Dy (0.500, 0.368, 0.750): 8 O at 2.29–2.45 Å
   Ta (0.000, 0.400, 0.750): 6 O at 1.86–2.30 Å
   O (0.241, 0.469, 0.215): 2 Ta at 1.95–2.30 Å, 2 Dy at 2.33–2.45 Å
   O (0.844, 0.710, 0.340): 1 Ta at 1.86 Å, 2 Dy at 2.29–2.35 Å

B) P2/c, 73.2 Å³ per formula unit, relative energy 0.0 kcal/mol; a = 5.105 Å, b = 5.443 Å, c = 5.302 Å, β = 96.7 °
   Dy (0.000, 0.234, 0.750): 8 O at 2.28–2.52 Å
   Ta (0.500, 0.306, 0.250): 6 O at 1.87–2.20 Å
   O (0.732, 0.437, 0.007): 2 Ta at 1.98–2.20 Å, 2 Dy at 2.32–2.52 Å
   O (0.251, 0.916, 0.601): 1 Ta at 1.87 Å, 2 Dy at 2.28–2.34 Å

* * *

## Lowest-energy products of mixtures of solids, 0 K

Dy2Te3 + Nd2Te3: no products of lower energy found
MoCl4 + GeCl4: no products of lower energy found
LiBr + AgBr: no products of lower energy found
BBr3 + Tm = B + TmBr3   −130 ± 2 kcal/mol
ZnI2 + Hg2I2: no products of lower energy found
BiBr3 + CeBr3: no products of lower energy found
Pm2Se3 + 3 Sr = 2 Pm + 3 SrSe   −72 ± 7 kcal/mol
K2S + Ir: no products of lower energy found